# Relaxed crystal structures (computed, from a machine-learned potential, ±0.9 kcal/mol per atom)

MgZr3SiS5O24
Space group P1 (No. 1), 102 atoms in the conventional cell
Cell: a = 8.748 Å, b = 8.759 Å, c = 22.664 Å, α = 89.51 °, β = 89.74 °, γ = 60.21 °
Mg: neighbours 6 O at 1.90–2.16 Å
Zr: neighbours 6 O at 1.87–2.24 Å
Si: neighbours 4 O at 1.54–1.66 Å
S: neighbours 4 O at 1.42–1.50 Å
O: neighbours 0 to 1 S at 1.42–1.50 Å, 0 to 1 Mg at 1.90–2.16 Å, 0 to 1 Zr at 1.87–2.24 Å, 0 to 1 Si at 1.54–1.66 Å
Volume 502.4 Å³ per formula unit, formation energy −1872 kcal/mol

Sr4MgS4O16
Space group C2 (No. 5), 50 atoms in the conventional cell
Cell: a = 6.467 Å, b = 7.219 Å, c = 16.773 Å, β = 100.67 °
Sr ×4 at 0.7898 0.4989 0.3886; neighbours 8 O at 2.50–2.68 Å
Sr ×4 at 0.8204 0.5038 0.8308; neighbours 7 O at 2.55–2.68 Å
Mg ×2 at 0.0000 0.1968 0.0000; neighbours 2 O at 2.12 Å
S ×4 at 0.6810 0.5053 0.1719; neighbours 4 O at 1.47 Å
S ×4 at 0.7094 0.4991 0.6090; neighbours 4 O at 1.47 Å
O ×4 at 0.1799 0.6678 0.8272; neighbours 1 S at 1.48 Å, 2 Sr at 2.59–2.62 Å
O ×4 at 0.9264 0.8338 0.3927; neighbours 1 S at 1.48 Å, 2 Sr at 2.57–2.65 Å
O ×4 at 0.8107 0.3378 0.1724; neighbours 1 S at 1.47 Å, 2 Sr at 2.55–2.68 Å
O ×4 at 0.0746 0.1643 0.6071; neighbours 1 S at 1.47 Å, 2 Sr at 2.57–2.65 Å
O ×4 at 0.1269 0.4983 0.3168; neighbours 1 S at 1.48 Å, 2 Sr at 2.56–2.68 Å
O ×4 at 0.4225 0.5075 0.7570; neighbours 1 S at 1.47 Å, 2 Sr at 2.57–2.64 Å
O ×4 at 0.5129 0.5105 0.0986; neighbours 1 S at 1.48 Å, 1 Mg at 2.12 Å, 1 Sr at 2.64 Å
O ×4 at 0.8181 0.4986 0.5393; neighbours 1 S at 1.47 Å, 2 Sr at 2.50–2.60 Å
Volume 384.8 Å³ per formula unit, formation energy −1354 kcal/mol

MgTb2Ti2S2O5
Space group I-4m2 (No. 119), 24 atoms in the conventional cell
Cell: a = 3.788 Å, c = 27.868 Å
Tb ×4 at 0.5000 0.5000 0.3641; neighbours 4 O at 2.22 Å, 4 S at 3.13 Å
Mg ×2 at 0.5000 0.0000 0.2500; neighbours 4 S at 2.46 Å
Ti ×4 at 0.0000 0.0000 0.4348; neighbours 5 O at 1.82–2.06 Å
S ×4 at 0.0000 0.0000 0.3064; neighbours 2 Mg at 2.46 Å, 4 Tb at 3.13 Å
O ×4 at 0.5000 0.0000 0.4056; neighbours 2 Ti at 2.06 Å, 2 Tb at 2.22 Å
O ×4 at 0.0000 0.5000 0.4061; neighbours 2 Ti at 2.06 Å, 2 Tb at 2.23 Å
O ×2 at 0.0000 0.0000 0.5000; neighbours 2 Ti at 1.82 Å
Volume 200.0 Å³ per formula unit, formation energy −805 kcal/mol

MgUS2O21
Space group Cc (No. 9), 100 atoms in the conventional cell
Cell: a = 9.684 Å, b = 10.044 Å, c = 15.048 Å, β = 108.17 °
Mg ×4 at 0.9905 0.4791 0.9726; neighbours 6 O at 1.93–2.44 Å
U ×4 at 0.9840 0.8592 0.7491; neighbours 7 O at 1.77–2.58 Å
S ×4 at 0.1981 0.5953 0.6866; neighbours 4 O at 1.45–1.49 Å
S ×4 at 0.8261 0.5527 0.8081; neighbours 4 O at 1.47 Å
O ×4 at 0.0729 0.5662 0.6032; neighbours 1 S at 1.48 Å, 1 Mg at 1.93 Å
O ×4 at 0.9602 0.4731 0.8309; neighbours 1 S at 1.47 Å, 1 Mg at 2.06 Å
O ×4 at 0.2551 0.4685 0.7356; neighbours 1 S at 1.49 Å, 1 U at 2.42 Å
O ×4 at 0.7001 0.4751 0.7512; neighbours 1 S at 1.48 Å, 1 U at 2.39 Å
O ×4 at 0.1448 0.6793 0.7504; neighbours 1 S at 1.49 Å, 1 U at 2.38 Å
O ×4 at 0.8365 0.6729 0.7545; neighbours 1 S at 1.47 Å, 1 U at 2.37 Å
O ×4 at 0.3122 0.6622 0.6599; neighbours 1 S at 1.45 Å
O ×4 at 0.8099 0.5866 0.9001; neighbours 1 S at 1.48 Å, 1 Mg at 2.06 Å
O ×4 at 0.9287 0.8612 0.6255; neighbours 1 U at 1.77 Å
O ×4 at 0.0397 0.8599 0.8726; neighbours 1 U at 1.77 Å
O ×4 at 0.0070 0.1116 0.7819; neighbours 1 U at 2.58 Å
O ×4 at 0.8572 0.6970 0.4580; neighbours 1 O at 1.29 Å, 1 Mg at 2.16 Å
O ×4 at 0.1191 0.6577 0.0054; neighbours 1 O at 1.29 Å, 1 Mg at 2.15 Å
O ×4 at 0.8066 0.4351 0.5865; neighbours 1 O at 1.20 Å
O ×4 at 0.1842 0.3464 0.9448; neighbours 1 O at 1.20 Å, 1 Mg at 2.44 Å
O ×4 at 0.9173 0.7956 0.4296; neighbours 2 O at 1.24–1.29 Å
O ×4 at 0.0693 0.7262 0.0614; neighbours 2 O at 1.24–1.29 Å
O ×4 at 0.1287 0.1647 0.5855; neighbours 1 O at 1.24 Å
O ×4 at 0.3520 0.5968 0.9208; neighbours 1 O at 1.24 Å
O ×4 at 0.6819 0.4009 0.5533; neighbours 1 O at 1.20 Å
O ×4 at 0.3147 0.3486 0.9730; neighbours 1 O at 1.20 Å
Volume 347.7 Å³ per formula unit, formation energy −595 kcal/mol

MgZrS3O12
Space group R3c (No. 161), 102 atoms in the conventional cell
Cell: a = 8.702 Å, c = 22.268 Å
Mg ×6 at 0.6667 0.3333 0.6885; neighbours 6 O at 2.03 Å
Zr ×6 at 0.6667 0.3333 0.9753; neighbours 6 O at 2.05–2.07 Å
S ×18 at 0.6258 0.6776 0.9179; neighbours 4 O at 1.43–1.50 Å
O ×18 at 0.5397 0.6966 0.9701; neighbours 1 S at 1.44 Å, 1 Mg at 2.04 Å
O ×18 at 0.7977 0.9771 0.6970; neighbours 1 S at 1.49 Å, 1 Zr at 2.07 Å
O ×18 at 0.6962 0.1616 0.7420; neighbours 1 S at 1.43 Å, 1 Mg at 2.03 Å
O ×18 at 0.6407 0.5143 0.9239; neighbours 1 S at 1.50 Å, 1 Zr at 2.05 Å
Volume 243.4 Å³ per formula unit, formation energy −860 kcal/mol
Same arrangement of atoms: ZnHfS3O12, SnTaP3O12, HfTaP3O12, TiSbP3O12

MgSb2O4
Space group C2/m (No. 12), 14 atoms in the conventional cell
Cell: a = 10.140 Å, b = 3.230 Å, c = 6.752 Å, β = 115.90 °
Mg ×2 at 0.0000 0.0000 0.0000; neighbours 6 O at 2.07–2.14 Å
Sb ×4 at 0.7090 0.5000 0.7318; neighbours 3 O at 1.99–2.07 Å
O ×4 at 0.1775 0.0000 0.3072; neighbours 2 Sb at 2.07 Å, 1 Mg at 2.07 Å
O ×4 at 0.1278 0.5000 0.9660; neighbours 1 Sb at 1.99 Å, 2 Mg at 2.14 Å
Volume 99.5 Å³ per formula unit, formation energy −301 kcal/mol

MgSb2O4
Space group P1 (No. 1), 56 atoms in the conventional cell
Cell: a = 6.534 Å, b = 7.076 Å, c = 19.872 Å, α = 85.23 °, β = 86.90 °, γ = 73.08 °
Mg ×1 at 0.7665 0.6473 0.9845; neighbours 4 O at 1.94–1.99 Å
Mg ×1 at 0.2791 0.7115 0.9400; neighbours 5 O at 1.97–2.11 Å
Mg ×1 at 0.1686 0.9226 0.6986; neighbours 4 O at 1.95–2.11 Å
Mg ×1 at 0.7094 0.8584 0.6144; neighbours 5 O at 2.03–2.15 Å
Mg ×1 at 0.3585 0.0381 0.3289; neighbours 4 O at 1.98–2.14 Å
Mg ×1 at 0.2569 0.2405 0.5066; neighbours 4 O at 1.97–2.00 Å
Mg ×1 at 0.7343 0.3688 0.1351; neighbours 5 O at 2.06–2.16 Å
Mg ×1 at 0.6502 0.6609 0.2548; neighbours 4 O at 1.98–2.06 Å
Sb ×1 at 0.6048 0.3847 0.8686; neighbours 4 O at 1.93–2.23 Å
Sb ×1 at 0.5993 0.1262 0.7272; neighbours 3 O at 1.93–2.01 Å
Sb ×1 at 0.2140 0.1318 0.8487; neighbours 3 O at 1.89–2.06 Å
Sb ×1 at 0.7269 0.0183 0.4657; neighbours 3 O at 1.92–2.01 Å
Sb ×1 at 0.1570 0.4476 0.6424; neighbours 4 O at 1.98–2.23 Å
Sb ×1 at 0.9062 0.7573 0.8351; neighbours 3 O at 1.94–2.08 Å
Sb ×1 at 0.2044 0.3518 0.1824; neighbours 3 O at 1.91–2.11 Å
Sb ×1 at 0.7376 0.3775 0.5873; neighbours 4 O at 1.97–2.42 Å
Sb ×1 at 0.6837 0.5580 0.4225; neighbours 4 O at 1.98–2.22 Å
Sb ×1 at 0.2559 0.7733 0.5341; neighbours 4 O at 1.99–2.29 Å
Sb ×1 at 0.2586 0.4999 0.3544; neighbours 4 O at 1.99–2.21 Å
Sb ×1 at 0.7611 0.9177 0.1282; neighbours 4 O at 1.98–2.18 Å
Sb ×1 at 0.3390 0.7790 0.1096; neighbours 4 O at 1.96–2.21 Å
Sb ×1 at 0.8529 0.0672 0.2967; neighbours 3 O at 1.94–2.00 Å
Sb ×1 at 0.9306 0.1443 0.9948; neighbours 3 O at 1.97–2.05 Å
Sb ×1 at 0.3609 0.2940 0.0136; neighbours 4 O at 1.99–2.20 Å
O ×1 at 0.2853 0.9885 0.9332; neighbours 1 Sb at 1.89 Å, 1 Mg at 1.97 Å
O ×1 at 0.1164 0.9205 0.8042; neighbours 2 Sb at 2.06 Å, 1 Mg at 2.11 Å
O ×1 at 0.6341 0.2135 0.9574; neighbours 3 Sb at 2.01–2.04 Å
O ×1 at 0.9448 0.2702 0.8988; neighbours 3 Sb at 2.00–2.23 Å
O ×1 at 0.6544 0.9848 0.8193; neighbours 2 Sb at 1.96–2.01 Å
O ×1 at 0.8593 0.9797 0.6826; neighbours 1 Sb at 1.93 Å, 2 Mg at 1.98–2.09 Å
O ×1 at 0.6030 0.6274 0.9067; neighbours 1 Sb at 1.93 Å, 2 Mg at 1.96–2.11 Å
O ×1 at 0.5274 0.0631 0.5413; neighbours 1 Sb at 1.92 Å, 2 Mg at 1.97–2.11 Å
O ×1 at 0.4530 0.9654 0.6863; neighbours 1 Sb at 1.93 Å, 2 Mg at 1.97–2.15 Å
O ×1 at 0.3031 0.4320 0.9103; neighbours 2 Sb at 2.04–2.20 Å, 1 Mg at 2.07 Å
O ×1 at 0.2330 0.7088 0.6378; neighbours 1 Mg at 1.95 Å, 2 Sb at 2.04–2.08 Å
O ×1 at 0.9528 0.7822 0.9291; neighbours 1 Sb at 1.94 Å, 2 Mg at 1.99–2.06 Å
O ×1 at 0.3295 0.2322 0.4079; neighbours 2 Mg at 2.00–2.14 Å, 1 Sb at 2.03 Å
O ×1 at 0.0471 0.2442 0.5831; neighbours 2 Sb at 1.97–2.23 Å, 1 Mg at 1.99 Å
O ×1 at 0.2422 0.4946 0.5453; neighbours 1 Mg at 1.99 Å, 2 Sb at 1.99 Å
O ×1 at 0.2817 0.2946 0.2747; neighbours 2 Sb at 1.91–2.21 Å, 1 Mg at 1.98 Å
O ×1 at 0.7750 0.2836 0.4721; neighbours 3 Sb at 2.01–2.42 Å
O ×1 at 0.8430 0.5676 0.6422; neighbours 2 Sb at 1.98–2.08 Å, 1 Mg at 2.03 Å
O ×1 at 0.9308 0.8683 0.5334; neighbours 2 Sb at 1.96–2.03 Å, 1 Mg at 2.11 Å
O ×1 at 0.6472 0.6219 0.5267; neighbours 2 Sb at 1.98–2.14 Å
O ×1 at 0.5581 0.4934 0.3281; neighbours 1 Mg at 1.98 Å, 2 Sb at 1.99–2.22 Å
O ×1 at 0.9006 0.5109 0.1944; neighbours 1 Sb at 1.99 Å, 2 Mg at 2.06–2.13 Å
O ×1 at 0.6694 0.8840 0.3082; neighbours 1 Sb at 2.00 Å, 2 Mg at 2.01–2.04 Å
O ×1 at 0.6025 0.7874 0.0589; neighbours 1 Mg at 1.94 Å, 2 Sb at 1.96–2.18 Å
O ×1 at 0.4171 0.5282 0.1702; neighbours 2 Sb at 2.01–2.11 Å, 1 Mg at 2.16 Å
O ×1 at 0.3683 0.6414 0.4322; neighbours 3 Sb at 1.98–2.29 Å
O ×1 at 0.5168 0.8653 0.1816; neighbours 2 Sb at 1.98–2.12 Å, 1 Mg at 2.00 Å
O ×1 at 0.1478 0.9063 0.3039; neighbours 1 Sb at 1.94 Å, 1 Mg at 1.98 Å
O ×1 at 0.3324 0.5728 0.0328; neighbours 2 Sb at 1.99–2.21 Å, 1 Mg at 2.01 Å
O ×1 at 0.8797 0.3944 0.0381; neighbours 1 Sb at 1.97 Å, 2 Mg at 1.97–2.12 Å
O ×1 at 0.8251 0.1107 0.1967; neighbours 2 Sb at 2.00–2.14 Å, 1 Mg at 2.06 Å
O ×1 at 0.6026 0.1853 0.0882; neighbours 2 Sb at 2.00–2.15 Å, 1 Mg at 2.06 Å
Volume 109.4 Å³ per formula unit, formation energy −292 kcal/mol

MgSb4O10
Space group P1 (No. 1), 15 atoms in the conventional cell
Cell: a = 5.121 Å, b = 5.561 Å, c = 6.885 Å, α = 78.99 °, β = 71.66 °, γ = 89.90 °
Mg ×1 at 0.3029 0.1412 0.9384; neighbours 6 O at 1.95–2.20 Å
Sb ×1 at 0.3833 0.7628 0.7071; neighbours 6 O at 1.94–2.06 Å
Sb ×1 at 0.0847 0.7088 0.2893; neighbours 6 O at 1.91–2.23 Å
Sb ×1 at 0.6556 0.2471 0.2596; neighbours 3 O at 1.95–2.07 Å
Sb ×1 at 0.9073 0.2788 0.6963; neighbours 6 O at 1.92–2.11 Å
O ×1 at 0.3749 0.7635 0.0049; neighbours 2 Sb at 2.02–2.04 Å, 1 Mg at 2.12 Å
O ×1 at 0.6402 0.2702 0.9663; neighbours 2 Sb at 1.92–2.02 Å, 1 Mg at 1.95 Å
O ×1 at 0.8361 0.5771 0.1749; neighbours 2 Sb at 1.91–1.95 Å
O ×1 at 0.0798 0.9861 0.7852; neighbours 2 Sb at 1.94–1.99 Å, 1 Mg at 2.07 Å
O ×1 at 0.1418 0.3705 0.4108; neighbours 2 Sb at 1.92–1.97 Å
O ×1 at 0.6129 0.0874 0.6469; neighbours 2 Sb at 2.00–2.06 Å, 1 Mg at 2.20 Å
O ×1 at 0.7513 0.6152 0.5971; neighbours 3 Sb at 2.03–2.23 Å
O ×1 at 0.3384 0.8168 0.4270; neighbours 2 Sb at 1.98 Å
O ×1 at 0.0035 0.0481 0.2096; neighbours 2 Sb at 1.94–2.07 Å, 1 Mg at 1.98 Å
O ×1 at 0.1790 0.4456 0.7941; neighbours 2 Sb at 1.94–2.02 Å, 1 Mg at 2.00 Å
Volume 182.3 Å³ per formula unit, formation energy −577 kcal/mol

# Relaxed crystal structures (±0.7 kcal/mol per atom)

MgSb4O8
Space group Cm (No. 8), 26 atoms in the conventional cell
Cell: a = 13.268 Å, b = 3.153 Å, c = 9.245 Å, β = 104.20 °
Mg ×2 at 0.6679 0.0000 0.2167
Sb ×2 at 0.8594 0.5000 0.4673
Sb ×2 at 0.9325 0.0000 0.1382
Sb ×2 at 0.6258 0.5000 0.8976
Sb ×2 at 0.6569 0.0000 0.5629
O ×2 at 0.6864 0.5000 0.7179
O ×2 at 0.5368 0.0000 0.8097
O ×2 at 0.5038 0.0000 0.2563
O ×2 at 0.8341 0.0000 0.2877
O ×2 at 0.8099 0.0000 0.5918
O ×2 at 0.5920 0.5000 0.0917
O ×2 at 0.7018 0.5000 0.3885
O ×2 at 0.7180 0.0000 0.9825
Volume 187.5 Å³ per formula unit, formation energy -494 kcal/mol

---

MgSb4O10
Space group P1 (No. 1), 15 atoms in the conventional cell
Cell: a = 3.916 Å, b = 5.280 Å, c = 10.102 Å, α = 83.40 °, β = 82.64 °, γ = 71.53 °
Mg ×1 at 0.2625 0.6885 0.9364
Sb ×1 at 0.9595 0.2973 0.8237
Sb ×1 at 0.8631 0.8696 0.6135
Sb ×1 at 0.4225 0.6698 0.3107
Sb ×1 at 0.7617 0.1468 0.1823
O ×1 at 0.9649 0.0538 0.0072
O ×1 at 0.7988 0.6222 0.9093
O ×1 at 0.4451 0.3114 0.8470
O ×1 at 0.1557 0.9422 0.7537
O ×1 at 0.9528 0.4835 0.6461
O ×1 at 0.3194 0.7883 0.4837
O ×1 at 0.6758 0.2963 0.3572
O ×1 at 0.4744 0.5175 0.1354
O ×1 at 0.8879 0.7703 0.2808
O ×1 at 0.3060 0.0423 0.2130
Volume 195.9 Å³ per formula unit, formation energy -583 kcal/mol

---

MgSb2O4
Space group P1 (No. 1), 14 atoms in the conventional cell
Cell: a = 5.460 Å, b = 6.345 Å, c = 7.641 Å, α = 109.17 °, β = 93.20 °, γ = 113.59 °
Mg ×1 at 0.9185 0.0123 0.0218
Mg ×1 at 0.4767 0.3508 0.9732
Sb ×1 at 0.2411 0.5914 0.6988
Sb ×1 at 0.0823 0.6212 0.1716
Sb ×1 at 0.8762 0.9740 0.6164
Sb ×1 at 0.5574 0.2860 0.3732
O ×1 at 0.6109 0.8626 0.7736
O ×1 at 0.3903 0.3452 0.6017
O ×1 at 0.1478 0.0157 0.8130
O ×1 at 0.2501 0.5390 0.9384
O ×1 at 0.7977 0.6444 0.4320
O ×1 at 0.2875 0.2767 0.1944
O ×1 at 0.7887 0.2855 0.0911
O ×1 at 0.8248 0.6952 0.0507
Volume 111.9 Å³ per formula unit, formation energy -302 kcal/mol

---

MgSb2O
Space group P1 (No. 1), 24 atoms in the conventional cell
Cell: a = 8.347 Å, b = 8.519 Å, c = 9.264 Å, α = 86.08 °, β = 87.84 °, γ = 62.79 °
Mg ×1 at 0.6718 0.0147 0.8995
Mg ×1 at 0.3691 0.6634 0.0118
Mg ×1 at 0.9491 0.2895 0.8238
Mg ×1 at 0.2079 0.1013 0.1414
Mg ×1 at 0.7132 0.3002 0.0781
Mg ×1 at 0.0281 0.6327 0.9767
Sb ×1 at 0.0284 0.9732 0.0076
Sb ×1 at 0.0565 0.8456 0.5679
Sb ×1 at 0.3693 0.3205 0.0508
Sb ×1 at 0.7025 0.6311 0.9585
Sb ×1 at 0.3088 0.3552 0.7407
Sb ×1 at 0.6657 0.7549 0.2523
Sb ×1 at 0.5302 0.0578 0.5864
Sb ×1 at 0.4234 0.6148 0.6428
Sb ×1 at 0.9365 0.3985 0.5312
Sb ×1 at 0.2206 0.0678 0.4503
Sb ×1 at 0.6179 0.4571 0.3855
Sb ×1 at 0.0368 0.6246 0.3491
O ×1 at 0.8631 0.8712 0.0483
O ×1 at 0.2395 0.8503 0.1377
O ×1 at 0.9436 0.1509 0.1569
O ×1 at 0.1529 0.1060 0.9226
O ×1 at 0.8105 0.1577 0.8891
O ×1 at 0.1545 0.7610 0.8908
Volume 97.4 Å³ per formula unit, formation energy -82 kcal/mol